Relaxed crystal structures (computed, from a machine-learned potential, ±5 kJ/mol per atom)

Hf2TcRh
Space group Fm-3m (No. 225), 16 atoms in the conventional cell
Cell: a = 6.467 Å
Hf ×8 at 0.7500 0.2500 0.2500; neighbours 4 Rh at 2.80 Å, 4 Tc at 2.80 Å, 6 Hf at 3.23 Å
Tc ×4 at 0.5000 0.5000 0.5000; neighbours 8 Hf at 2.80 Å, 6 Rh at 3.23 Å
Rh ×4 at 0.0000 0.0000 0.0000; neighbours 8 Hf at 2.80 Å, 6 Tc at 3.23 Å
Volume 67.6 Å³ per formula unit, formation energy -312 kJ/mol
Same arrangement of atoms: ScPd2Cd, ScNi2Al, Tm2RuCu, NbMo2Re

---

YHfRh2
Space group Fm-3m (No. 225), 16 atoms in the conventional cell
Cell: a = 6.629 Å
Y ×4 at 0.0000 0.5000 0.0000; neighbours 8 Rh at 2.87 Å, 6 Hf at 3.31 Å, 12 Y at 4.69 Å
Hf ×4 at 0.0000 0.0000 0.0000; neighbours 8 Rh at 2.87 Å, 6 Y at 3.31 Å
Rh ×8 at 0.7500 0.7500 0.7500; neighbours 4 Y at 2.87 Å, 4 Hf at 2.87 Å, 6 Rh at 3.31 Å
Volume 72.8 Å³ per formula unit, formation energy -316 kJ/mol
Same arrangement of atoms: YbPd2Au, ZrNi2Ga, PmAg2Sn, TmCo2Sn

---

HfRh2Zn
Space group Fm-3m (No. 225), 16 atoms in the conventional cell
Cell: a = 6.206 Å
Hf ×4 at 0.0000 0.0000 0.0000; neighbours 8 Rh at 2.69 Å, 6 Zn at 3.10 Å
Zn ×4 at 0.0000 0.5000 0.0000; neighbours 8 Rh at 2.69 Å, 6 Hf at 3.10 Å
Rh ×8 at 0.7500 0.7500 0.7500; neighbours 4 Zn at 2.69 Å, 4 Hf at 2.69 Å, 6 Rh at 3.10 Å
Volume 59.7 Å³ per formula unit, formation energy -348 kJ/mol
Same arrangement of atoms: LiPd2As, NbCr2Tc, TaCrRe2, Sc2RuAu

* * *

Relaxed crystal structure (±0.05 eV per atom)

### Hf2RhZn
Space group P4/mmm (No. 123), 4 atoms in the conventional cell
Cell: a = 4.564 Å, c = 3.333 Å
Hf ×2 at 0.0000 0.5000 0.5000
Zn ×1 at 0.5000 0.5000 0.0000
Rh ×1 at 0.0000 0.0000 0.0000
Volume 69.4 Å³ per formula unit, formation energy -2.07 eV per formula unit